Crystal structures (computed, ±0.05 eV/atom)

CoIrAl2
Space group Fm-3m (No. 225), 16 atoms in the conventional cell
Cell: a = 5.852 Å
Al ×8 at 0.7500 0.2500 0.7500; neighbours 4 Ir at 2.53 Å, 4 Co at 2.53 Å, 6 Al at 2.93 Å
Co ×4 at 0.5000 0.0000 0.5000; neighbours 8 Al at 2.53 Å, 6 Ir at 2.93 Å
Ir ×4 at 0.5000 0.5000 0.5000; neighbours 8 Al at 2.53 Å, 6 Co at 2.93 Å
Volume 50.1 Å³ per formula unit, formation energy -0.789 eV/atom
Same arrangement of atoms: Fe2NiGa, V2MnOs, Ru2ZnGe, MnPd2Zn

---

NaBaPrWO6
Space group F-43m (No. 216), 40 atoms in the conventional cell
Cell: a = 8.445 Å
Ba ×4 at 0.0000 0.5000 0.0000; neighbours 12 O at 2.99 Å
Na ×4 at 0.0000 0.0000 0.0000; neighbours 12 O at 2.99 Å
Pr ×4 at 0.7500 0.2500 0.2500; neighbours 6 O at 2.31 Å
W ×4 at 0.7500 0.2500 0.7500; neighbours 6 O at 1.92 Å
O ×24 at 0.0231 0.2500 0.2500; neighbours 1 W at 1.92 Å, 1 Pr at 2.31 Å, 2 Na at 2.99 Å, 2 Ba at 2.99 Å
Volume 150.6 Å³ per formula unit, formation energy -2.838 eV/atom
Same arrangement of atoms: SrCaFeZrO6, KEuAlBiO6, NaBaMnBiO6, BaCaCeHfO6

---

WOF4
Space group I-4 (No. 82), 48 atoms in the conventional cell
Cell: a = 10.970 Å, c = 6.293 Å
W ×8 at 0.7596 0.4588 0.7112; neighbours 2 O at 1.77–2.04 Å, 4 F at 1.81–1.87 Å
O ×8 at 0.8529 0.5898 0.7392; neighbours 2 W at 1.77–2.04 Å
F ×8 at 0.7968 0.4403 0.4295; neighbours 1 W at 1.83 Å
F ×8 at 0.7360 0.4430 0.9987; neighbours 1 W at 1.84 Å
F ×8 at 0.6921 0.6816 0.3112; neighbours 1 W at 1.87 Å
F ×8 at 0.6171 0.5393 0.6698; neighbours 1 W at 1.81 Å
Volume 94.7 Å³ per formula unit, formation energy -2.527 eV/atom

---

Rb2SnO2
Space group P2_12_12_1 (No. 19), 20 atoms in the conventional cell
Cell: a = 5.701 Å, b = 7.414 Å, c = 11.085 Å
Rb ×4 at 0.5059 0.1343 0.7339; neighbours 4 O at 2.78–3.27 Å
Rb ×4 at 0.4913 0.1081 0.4130; neighbours 5 O at 2.82–3.66 Å
Sn ×4 at 0.0047 0.3878 0.9414; neighbours 3 O at 1.99–2.08 Å
O ×4 at 0.8527 0.1942 0.0510; neighbours 2 Sn at 2.07 Å, 4 Rb at 2.84–3.66 Å
O ×4 at 0.9840 0.0855 0.4369; neighbours 1 Sn at 1.99 Å, 5 Rb at 2.78–2.91 Å
Volume 117.1 Å³ per formula unit, formation energy -1.587 eV/atom

---

BGe3
Space group Pm-3m (No. 221), 4 atoms in the conventional cell
Cell: a = 3.993 Å
Ge ×3 at 0.5000 0.0000 0.0000; neighbours 8 Ge at 2.82 Å
B ×1 at 0.5000 0.5000 0.5000
Volume 63.7 Å³ per formula unit, formation energy 1.066 eV/atom

---

Li10Ni4O9
Space group P4_2/nmc (No. 137), 46 atoms in the conventional cell, origin choice 2
Cell: a = 9.627 Å, c = 4.567 Å
Li ×4 at 0.2500 0.2500 0.0961; neighbours 4 O at 1.88–1.95 Å
Li ×16 at 0.3944 0.4371 0.0474; neighbours 4 O at 1.92–2.05 Å
Ni ×8 at 0.5924 0.2500 0.0295; neighbours 4 O at 1.98 Å
O ×8 at 0.5743 0.4257 0.2500; neighbours 4 Li at 1.92–1.97 Å, 2 Ni at 1.98 Å
O ×2 at 0.2500 0.7500 0.2500; neighbours 4 Ni at 1.98 Å
O ×8 at 0.5906 0.7500 0.1662; neighbours 6 Li at 1.88–2.05 Å, 1 Ni at 1.98 Å
Volume 211.6 Å³ per formula unit, formation energy -1.703 eV/atom

* * *

Crystal structures (±1.2 kcal/mol per atom)

Li4Ca2H14B16O35
Space group C2/c (No. 15), 284 atoms in the conventional cell
Cell: a = 19.650 Å, b = 6.719 Å, c = 19.946 Å, β = 94.12 °
Li ×8 at 0.8170 0.0737 0.2711; neighbours 4 O at 1.91–2.10 Å
Li ×8 at 0.5434 0.9354 0.3406; neighbours 4 O at 1.94–2.01 Å
Ca ×8 at 0.7353 0.8847 0.0911; neighbours 8 O at 2.31–2.78 Å
B ×8 at 0.7135 0.1650 0.1947; neighbours 4 O at 1.43–1.49 Å
B ×8 at 0.6699 0.1177 0.3061; neighbours 3 O at 1.36 Å
B ×8 at 0.6101 0.9437 0.2085; neighbours 4 O at 1.45–1.49 Å
B ×8 at 0.6819 0.3875 0.0964; neighbours 3 O at 1.35–1.41 Å
B ×8 at 0.6460 0.6224 0.0053; neighbours 4 O at 1.44–1.49 Å
B ×8 at 0.6716 0.2701 0.9814; neighbours 3 O at 1.34–1.40 Å
B ×8 at 0.6470 0.0805 0.4310; neighbours 4 O at 1.45–1.47 Å
B ×8 at 0.5390 0.7528 0.9539; neighbours 3 O at 1.37 Å
H ×8 at 0.9563 0.1061 0.9610; neighbours 1 O at 0.98 Å
H ×8 at 0.8062 0.2212 0.1542; neighbours 1 O at 0.97 Å
H ×8 at 0.5576 0.1087 0.1365; neighbours 1 O at 0.97 Å
H ×8 at 0.5727 0.6857 0.1701; neighbours 1 O at 0.96 Å
H ×8 at 0.5788 0.5938 0.3812; neighbours 1 O at 0.96 Å
H ×8 at 0.5373 0.5562 0.3133; neighbours 1 O at 0.97 Å
H ×8 at 0.5249 0.2747 0.2233; neighbours 1 O at 0.97 Å
O ×8 at 0.6698 0.0021 0.1742; neighbours 2 B at 1.43–1.45 Å, 1 Ca at 2.31 Å
O ×8 at 0.7184 0.1947 0.2673; neighbours 2 B at 1.37–1.46 Å, 1 Li at 2.10 Å
O ×8 at 0.6175 0.0021 0.2809; neighbours 2 B at 1.36–1.49 Å, 1 Li at 2.00 Å
O ×8 at 0.6836 0.2299 0.0502; neighbours 2 B at 1.40 Å, 1 Ca at 2.64 Å
O ×8 at 0.6695 0.5769 0.0751; neighbours 2 B at 1.36–1.47 Å, 1 Ca at 2.45 Å
O ×8 at 0.6702 0.4644 0.9607; neighbours 2 B at 1.37–1.49 Å, 1 Ca at 2.41 Å
O ×8 at 0.6647 0.1300 0.9337; neighbours 2 B at 1.34–1.46 Å
O ×8 at 0.6757 0.8112 0.9891; neighbours 2 B at 1.44 Å, 2 Ca at 2.33–2.78 Å
O ×8 at 0.5722 0.6241 0.9980; neighbours 2 B at 1.37–1.45 Å
O ×8 at 0.5722 0.1002 0.4219; neighbours 2 B at 1.37–1.47 Å, 1 Li at 2.01 Å
O ×8 at 0.9701 0.2295 0.9400; neighbours 1 H at 0.98 Å, 1 B at 1.37 Å
O ×8 at 0.6925 0.3567 0.1632; neighbours 2 B at 1.35–1.48 Å, 1 Li at 1.98 Å
O ×8 at 0.5482 0.0400 0.1776; neighbours 1 H at 0.97 Å, 1 B at 1.47 Å, 1 Li at 1.94 Å
O ×8 at 0.6028 0.7270 0.2076; neighbours 1 H at 0.96 Å, 1 B at 1.46 Å, 1 Li at 1.91 Å
O ×8 at 0.7829 0.1129 0.1747; neighbours 1 H at 0.97 Å, 1 B at 1.49 Å, 1 Li at 2.01 Å, 1 Ca at 2.40 Å
O ×8 at 0.6786 0.1650 0.3725; neighbours 2 B at 1.36–1.47 Å, 1 Ca at 2.32 Å
O ×8 at 0.5419 0.6456 0.3518; neighbours 2 H at 0.96 Å, 1 Li at 1.96 Å
O ×4 at 0.0000 0.8675 0.2500; neighbours 2 H at 0.97 Å
Volume 656.6 Å³ per formula unit, formation energy -3813 kcal/mol

La3Pt3Bi4
Space group I-43d (No. 220), 40 atoms in the conventional cell
Cell: a = 10.100 Å
La ×12 at 0.2500 0.1250 0.5000; neighbours 4 Pt at 3.09 Å, 8 Bi at 3.49 Å, 8 La at 4.72 Å
Bi ×16 at 0.8339 0.3339 0.1661; neighbours 3 Pt at 2.83 Å, 6 La at 3.49 Å
Pt ×12 at 0.2500 0.6250 0.5000; neighbours 4 Bi at 2.83 Å, 4 La at 3.09 Å
Volume 257.6 Å³ per formula unit, formation energy -227 kcal/mol
Same arrangement of atoms: La3Cu3Sb4, U3Rh3Sb4, U3Ir3Sb4, Sm3Au3Sb4

CdSn3
Space group P6_3/mmc (No. 194), 8 atoms in the conventional cell
Cell: a = 6.539 Å, c = 5.459 Å
Cd ×2 at 0.6667 0.3333 0.2500; neighbours 12 Sn at 3.27–3.32 Å
Sn ×6 at 0.3344 0.1672 0.7500; neighbours 8 Sn at 3.26–3.32 Å, 4 Cd at 3.27–3.32 Å
Volume 101.1 Å³ per formula unit, formation energy 9 kcal/mol
Same arrangement of atoms: K3Sm, Er3Tm, MgOs3, Rb3Ca

Cs5U2S4ICl8
Space group Immm (No. 71), 40 atoms in the conventional cell
Cell: a = 7.404 Å, b = 10.381 Å, c = 17.304 Å
Cs ×8 at 0.5000 0.2362 0.8359; neighbours 7 Cl at 3.42–3.73 Å, 1 I at 3.75 Å, 2 S at 3.81 Å
Cs ×2 at 0.5000 0.5000 0.5000; neighbours 4 Cl at 3.47 Å, 2 I at 3.70 Å, 4 S at 4.53 Å
U ×4 at 0.5000 0.0000 0.6078; neighbours 4 Cl at 2.67–2.73 Å, 4 S at 2.80 Å
S ×8 at 0.2555 0.9003 0.5000; neighbours 1 S at 2.07 Å, 2 U at 2.80 Å, 3 Cs at 3.81–4.53 Å
I ×2 at 0.5000 0.0000 0.0000; neighbours 6 Cs at 3.70–3.75 Å
Cl ×8 at 0.7458 0.0000 0.7207; neighbours 1 U at 2.67 Å, 4 Cs at 3.46–3.65 Å
Cl ×8 at 0.5000 0.2583 0.6387; neighbours 1 U at 2.73 Å, 4 Cs at 3.42–3.73 Å
Volume 665.0 Å³ per formula unit, formation energy -922 kcal/mol

Cs4P3TeO18
Space group P1 (No. 1), 52 atoms in the conventional cell
Cell: a = 8.579 Å, b = 8.657 Å, c = 14.616 Å, α = 90.21 °, β = 90.34 °, γ = 115.75 °
Cs ×1 at 0.0048 0.4053 0.2457; neighbours 12 O at 3.00–3.87 Å
Cs ×1 at 0.9341 0.5986 0.7509; neighbours 14 O at 2.90–3.94 Å
Cs ×1 at 0.7422 0.7805 0.5123; neighbours 9 O at 3.07–4.03 Å
Cs ×1 at 0.3149 0.2589 0.0127; neighbours 11 O at 3.05–3.98 Å
Cs ×1 at 0.2609 0.2647 0.4854; neighbours 8 O at 2.95–3.39 Å
Cs ×1 at 0.8009 0.7743 0.9914; neighbours 11 O at 3.09–3.91 Å
Cs ×1 at 0.4460 0.9680 0.7426; neighbours 11 O at 2.94–3.62 Å
Cs ×1 at 0.4993 0.9597 0.2470; neighbours 12 O at 3.07–4.04 Å
Te ×1 at 0.9963 0.9305 0.2511; neighbours 6 O at 1.85–1.97 Å
Te ×1 at 0.0418 0.0899 0.7592; neighbours 5 O at 1.79–2.09 Å
P ×1 at 0.2696 0.7195 0.0038; neighbours 4 O at 1.53 Å
P ×1 at 0.7331 0.2647 0.5020; neighbours 4 O at 1.52 Å
P ×1 at 0.7671 0.2326 0.9829; neighbours 4 O at 1.52 Å
P ×1 at 0.2243 0.7337 0.4939; neighbours 4 O at 1.52 Å
P ×1 at 0.5497 0.4815 0.2450; neighbours 4 O at 1.47–1.65 Å
P ×1 at 0.4526 0.5068 0.7530; neighbours 4 O at 1.47–1.65 Å
O ×1 at 0.1054 0.9797 0.8516; neighbours 1 Te at 1.87 Å, 4 Cs at 3.20–3.38 Å
O ×1 at 0.9230 0.0233 0.3466; neighbours 1 Te at 1.85 Å, 4 Cs at 3.15–3.72 Å
O ×1 at 0.0345 0.0838 0.1547; neighbours 1 Te at 1.87 Å, 3 Cs at 3.05–3.48 Å
O ×1 at 0.1374 0.0659 0.6552; neighbours 1 Te at 1.79 Å, 4 Cs at 2.95–3.91 Å
O ×1 at 0.8319 0.9094 0.7897; neighbours 1 Te at 1.86 Å, 3 Cs at 3.15–3.62 Å
O ×1 at 0.2059 0.1245 0.2869; neighbours 1 Te at 1.92 Å, 3 Cs at 3.09–3.59 Å
O ×1 at 0.7567 0.7902 0.2105; neighbours 1 O at 1.46 Å, 1 Te at 1.97 Å, 2 Cs at 3.18–3.24 Å
O ×1 at 0.1671 0.3123 0.8224; neighbours 1 O at 1.47 Å, 1 Te at 1.97 Å, 2 Cs at 3.17–3.94 Å
O ×1 at 0.0929 0.7845 0.1999; neighbours 1 Te at 1.94 Å, 3 Cs at 3.11–3.91 Å
O ×1 at 0.9029 0.2097 0.6980; neighbours 1 O at 1.31 Å, 1 Te at 2.09 Å, 2 Cs at 3.35–3.62 Å
O ×1 at 0.8059 0.2296 0.7614; neighbours 1 O at 1.31 Å, 2 Cs at 2.90–2.94 Å
O ×1 at 0.0382 0.7500 0.3060; neighbours 1 Te at 1.93 Å, 3 Cs at 3.00–4.03 Å
O ×1 at 0.2493 0.7152 0.8997; neighbours 1 P at 1.53 Å, 2 Cs at 3.13–3.26 Å
O ×1 at 0.7142 0.2500 0.3982; neighbours 1 P at 1.52 Å, 2 Cs at 3.19–3.24 Å
O ×1 at 0.7609 0.2023 0.0865; neighbours 1 P at 1.53 Å, 2 Cs at 3.10–3.31 Å
O ×1 at 0.2101 0.7252 0.5977; neighbours 1 P at 1.52 Å, 2 Cs at 3.04–3.11 Å
O ×1 at 0.4519 0.7743 0.0425; neighbours 1 P at 1.53 Å, 2 Cs at 3.09–3.33 Å
O ×1 at 0.5646 0.1774 0.5559; neighbours 1 P at 1.53 Å, 2 Cs at 3.18–3.20 Å
O ×1 at 0.5910 0.1487 0.9343; neighbours 1 P at 1.53 Å, 2 Cs at 3.13–3.18 Å
O ×1 at 0.4056 0.8098 0.4531; neighbours 1 P at 1.53 Å, 2 Cs at 3.12–3.25 Å
O ×1 at 0.1894 0.8431 0.0231; neighbours 1 P at 1.53 Å, 3 Cs at 3.15–4.04 Å
O ×1 at 0.8591 0.1832 0.5114; neighbours 1 P at 1.53 Å, 2 Cs at 3.18–3.23 Å
O ×1 at 0.8965 0.1609 0.9613; neighbours 1 P at 1.52 Å, 2 Cs at 3.11–3.39 Å
O ×1 at 0.1227 0.8405 0.4799; neighbours 1 P at 1.53 Å, 2 Cs at 3.11–3.33 Å
O ×1 at 0.1878 0.5454 0.0513; neighbours 1 P at 1.53 Å, 2 Cs at 3.16–3.23 Å
O ×1 at 0.7902 0.4426 0.5447; neighbours 1 P at 1.53 Å, 2 Cs at 3.16–3.30 Å
O ×1 at 0.8120 0.4157 0.9525; neighbours 1 P at 1.53 Å, 3 Cs at 3.20–3.98 Å
O ×1 at 0.1582 0.5610 0.4441; neighbours 1 P at 1.53 Å, 2 Cs at 3.11–3.22 Å
O ×1 at 0.7225 0.6137 0.1889; neighbours 1 O at 1.46 Å, 1 P at 1.65 Å, 2 Cs at 3.16–3.69 Å
O ×1 at 0.2403 0.4402 0.7500; neighbours 1 O at 1.47 Å, 1 P at 1.65 Å, 1 Cs at 3.45 Å
O ×1 at 0.4096 0.5444 0.2351; neighbours 1 P at 1.53 Å, 3 Cs at 3.15–3.94 Å
O ×1 at 0.4901 0.3499 0.7460; neighbours 1 P at 1.53 Å, 2 Cs at 3.16–3.47 Å
O ×1 at 0.5102 0.6357 0.6797; neighbours 1 P at 1.47 Å, 3 Cs at 3.07–3.92 Å
O ×1 at 0.5276 0.3174 0.2040; neighbours 1 P at 1.47 Å, 3 Cs at 3.07–3.87 Å
O ×1 at 0.5799 0.5156 0.3477; neighbours 1 P at 1.53 Å, 2 Cs at 3.18–3.35 Å
O ×1 at 0.5168 0.5560 0.8510; neighbours 1 P at 1.52 Å, 3 Cs at 3.10–3.74 Å
Volume 488.8 Å³ per formula unit, formation energy -805 kcal/mol

NdAl
Space group Pm-3m (No. 221), 2 atoms in the conventional cell
Cell: a = 3.670 Å
Nd ×1 at 0.0000 0.0000 0.0000; neighbours 8 Al at 3.18 Å, 6 Nd at 3.67 Å
Al ×1 at 0.5000 0.5000 0.5000; neighbours 8 Nd at 3.18 Å
Volume 49.4 Å³ per formula unit, formation energy -20 kcal/mol
Same arrangement of atoms: YCu, EuTl, DyHg, MgSm